Crystal structures (computed, machine-learned potential, ±3 kJ/mol per atom)

### CeSe2
Space group Pm (No. 6), 12 atoms in the conventional cell
Cell: a = 6.866 Å, b = 5.414 Å, c = 8.743 Å, β = 90.25 °
Ce ×1; neighbours 8 Se at 2.93–3.27 Å
Ce ×1; neighbours 8 Se at 2.92–3.18 Å
Ce ×1; neighbours 8 Se at 2.91–3.28 Å
Ce ×1; neighbours 8 Se at 2.91–3.15 Å
Se ×2; neighbours 2 Se at 2.71 Å, 4 Ce at 3.13–3.16 Å
Se ×2; neighbours 1 Se at 2.39 Å, 4 Ce at 3.15–3.28 Å
Se ×1; neighbours 4 Ce at 2.91–2.99 Å
Se ×1; neighbours 4 Ce at 2.91–3.00 Å
Se ×1; neighbours 4 Ce at 2.92–2.97 Å
Se ×1; neighbours 4 Ce at 2.93–3.00 Å
Volume 81.3 Å³ per formula unit, formation energy −519 kJ/mol

### K2SiS6O21
Space group P2_1/c (No. 14), 120 atoms in the conventional cell
Cell: a = 10.734 Å, b = 9.341 Å, c = 19.111 Å, β = 121.37 °
K ×4; neighbours 8 O at 2.71–3.14 Å
K ×4; neighbours 10 O at 2.66–3.32 Å
Si ×4; neighbours 6 O at 1.75–1.77 Å
S ×4; neighbours 4 O at 1.41–1.62 Å
S ×4; neighbours 4 O at 1.42–1.63 Å
S ×4; neighbours 4 O at 1.41–1.62 Å
S ×4; neighbours 4 O at 1.42–1.62 Å
S ×4; neighbours 4 O at 1.41–1.63 Å
S ×4; neighbours 4 O at 1.41–1.63 Å
O ×4; neighbours 1 S at 1.42 Å, 1 K at 2.68 Å
O ×4; neighbours 1 S at 1.50 Å, 1 Si at 1.77 Å
O ×4; neighbours 1 S at 1.50 Å, 1 Si at 1.76 Å
O ×4; neighbours 1 S at 1.41 Å, 1 K at 2.66 Å
O ×4; neighbours 1 S at 1.50 Å, 1 Si at 1.77 Å
O ×4; neighbours 2 S at 1.62 Å, 1 K at 3.30 Å
O ×4; neighbours 1 S at 1.41 Å, 1 K at 2.71 Å
O ×4; neighbours 1 S at 1.50 Å, 1 Si at 1.75 Å
O ×4; neighbours 1 S at 1.42 Å, 2 K at 2.92–3.14 Å
O ×4; neighbours 1 S at 1.50 Å, 1 Si at 1.76 Å
O ×4; neighbours 2 S at 1.62 Å
O ×4; neighbours 1 S at 1.42 Å, 1 K at 2.71 Å
O ×4; neighbours 1 S at 1.42 Å, 2 K at 2.91–3.02 Å
O ×4; neighbours 1 S at 1.41 Å, 1 K at 2.70 Å
O ×4; neighbours 1 S at 1.41 Å, 1 K at 2.90 Å
O ×4; neighbours 1 S at 1.42 Å, 1 K at 2.78 Å
O ×4; neighbours 2 S at 1.63 Å, 1 K at 3.00 Å
O ×4; neighbours 1 S at 1.50 Å, 1 Si at 1.75 Å
O ×4; neighbours 1 S at 1.42 Å, 2 K at 2.79–2.86 Å
O ×4; neighbours 1 S at 1.42 Å, 1 K at 2.76 Å
O ×4; neighbours 1 S at 1.42 Å, 2 K at 2.86–3.32 Å
Volume 409.0 Å³ per formula unit, formation energy −4956 kJ/mol

### Al2PO8
Space group Pna2_1 (No. 33), 44 atoms in the conventional cell
Cell: a = 10.006 Å, b = 7.661 Å, c = 8.238 Å
Al ×4; neighbours 4 O at 1.67–1.83 Å
Al ×4; neighbours 4 O at 1.67–1.82 Å
P ×4; neighbours 4 O at 1.52 Å
O ×4; neighbours 1 P at 1.53 Å, 1 Al at 1.76 Å
O ×4; neighbours 1 P at 1.52 Å, 1 Al at 1.74 Å
O ×4; neighbours 1 P at 1.53 Å, 1 Al at 1.75 Å
O ×4; neighbours 1 P at 1.53 Å, 1 Al at 1.75 Å
O ×4; neighbours 2 Al at 1.82 Å
O ×4; neighbours 1 O at 1.19 Å
O ×4; neighbours 1 O at 1.19 Å
O ×4; neighbours 2 Al at 1.67 Å
Volume 157.9 Å³ per formula unit, formation energy −2367 kJ/mol